Relaxed crystal structures (computed, ±0.05 eV per atom)

Mg4Si7
Space group Cm (No. 8), 44 atoms in the conventional cell
Cell: a = 27.106 Å, b = 3.932 Å, c = 7.968 Å, β = 93.10 °
Mg ×2 at 0.3531 0.5000 0.8731
Mg ×2 at 0.1518 0.5000 0.5897
Mg ×2 at 0.0762 0.0000 0.7666
Mg ×2 at 0.2333 0.0000 0.4567
Mg ×2 at 0.3430 0.5000 0.4370
Mg ×2 at 0.9908 0.0000 0.5104
Mg ×2 at 0.1147 0.0000 0.3209
Mg ×2 at 0.1870 0.0000 0.9540
Si ×2 at 0.3580 0.0000 0.6443
Si ×2 at 0.3916 0.0000 0.1226
Si ×2 at 0.9247 0.0000 0.2570
Si ×2 at 0.9260 0.5000 0.8447
Si ×2 at 0.1805 0.5000 0.2371
Si ×2 at 0.1155 0.5000 0.0136
Si ×2 at 0.9757 0.0000 0.8350
Si ×2 at 0.3033 0.0000 0.0894
Si ×2 at 0.2355 0.5000 0.7414
Si ×2 at 0.9998 0.0000 0.1193
Si ×2 at 0.0584 0.5000 0.4943
Si ×2 at 0.2842 0.0000 0.7935
Si ×2 at 0.2668 0.5000 0.2047
Si ×2 at 0.0459 0.5000 0.1909
Volume 212.0 Å³ per formula unit, formation energy 1.31 eV per formula unit

---

Mg2Si
Space group P-1 (No. 2), 12 atoms in the conventional cell
Cell: a = 5.940 Å, b = 6.007 Å, c = 7.821 Å, α = 111.48 °, β = 96.04 °, γ = 108.09 °
Mg ×2 at 0.8417 0.1609 0.1227
Mg ×2 at 0.6158 0.1393 0.7294
Mg ×2 at 0.2068 0.3543 0.8720
Mg ×2 at 0.7495 0.5133 0.5080
Si ×2 at 0.1386 0.9161 0.5482
Si ×2 at 0.4064 0.2945 0.1785
Volume 59.8 Å³ per formula unit, formation energy -0.13 eV per formula unit

---

Mg2Si3
Space group C2/m (No. 12), 40 atoms in the conventional cell
Cell: a = 10.526 Å, b = 3.839 Å, c = 17.964 Å, β = 92.32 °
Mg ×4 at 0.3631 0.5000 0.4750
Mg ×4 at 0.1585 0.5000 0.0440
Mg ×4 at 0.0201 0.0000 0.2984
Mg ×4 at 0.3828 0.0000 0.1670
Si ×4 at 0.2159 0.5000 0.3385
Si ×4 at 0.0897 0.0000 0.1543
Si ×4 at 0.3538 0.0000 0.3458
Si ×4 at 0.2042 0.5000 0.2046
Si ×4 at 0.0660 0.0000 0.9468
Si ×4 at 0.4525 0.0000 0.5752
Volume 90.7 Å³ per formula unit, formation energy 0.64 eV per formula unit

---

Mg3Si4
Space group P1 (No. 1), 14 atoms in the conventional cell
Cell: a = 5.829 Å, b = 6.582 Å, c = 7.514 Å, α = 106.66 °, β = 101.74 °, γ = 103.35 °
Mg ×1 at 0.8434 0.5189 0.4055
Mg ×1 at 0.4243 0.8173 0.5397
Mg ×1 at 0.5207 0.1850 0.9611
Mg ×1 at 0.7199 0.6940 0.8755
Mg ×1 at 0.8738 0.9951 0.3452
Mg ×1 at 0.0729 0.2564 0.0813
Si ×1 at 0.0708 0.3204 0.7143
Si ×1 at 0.2482 0.7218 0.8769
Si ×1 at 0.1266 0.7143 0.1641
Si ×1 at 0.4985 0.6096 0.1507
Si ×1 at 0.0130 0.9318 0.7141
Si ×1 at 0.6337 0.2506 0.6343
Si ×1 at 0.2950 0.3906 0.4950
Si ×1 at 0.4057 0.0946 0.2890
Volume 128.6 Å³ per formula unit, formation energy 0.98 eV per formula unit

---

Mg4Si7
Space group P1 (No. 1), 22 atoms in the conventional cell
Cell: a = 4.207 Å, b = 6.980 Å, c = 14.163 Å, α = 88.67 °, β = 83.13 °, γ = 87.51 °
Mg ×1 at 0.9911 0.9637 0.0771
Mg ×1 at 0.8433 0.6806 0.4855
Mg ×1 at 0.2556 0.8394 0.6317
Mg ×1 at 0.4130 0.5009 0.3426
Mg ×1 at 0.9561 0.5118 0.1626
Mg ×1 at 0.2899 0.0932 0.8068
Mg ×1 at 0.3427 0.3611 0.5783
Mg ×1 at 0.3663 0.0017 0.4131
Si ×1 at 0.4657 0.6705 0.0521
Si ×1 at 0.5352 0.3265 0.0434
Si ×1 at 0.0720 0.2892 0.9577
Si ×1 at 0.1415 0.6137 0.9147
Si ×1 at 0.8914 0.3079 0.4319
Si ×1 at 0.8013 0.0531 0.5462
Si ×1 at 0.5006 0.7181 0.7890
Si ×1 at 0.4624 0.1707 0.1952
Si ×1 at 0.9374 0.8100 0.3016
Si ×1 at 0.7303 0.8493 0.9203
Si ×1 at 0.7946 0.5458 0.6655
Si ×1 at 0.4668 0.8146 0.2053
Si ×1 at 0.9267 0.1667 0.2800
Si ×1 at 0.8124 0.2079 0.6959
Volume 206.2 Å³ per formula unit, formation energy 1.77 eV per formula unit

---

Mg3Si4
Space group P1 (No. 1), 14 atoms in the conventional cell
Cell: a = 4.562 Å, b = 7.530 Å, c = 7.930 Å, α = 92.66 °, β = 105.82 °, γ = 101.11 °
Mg ×1 at 0.2362 0.5559 0.0212
Mg ×1 at 0.8742 0.4988 0.3205
Mg ×1 at 0.8009 0.0755 0.3901
Mg ×1 at 0.9115 0.1147 0.7963
Mg ×1 at 0.7630 0.6594 0.6625
Mg ×1 at 0.8888 0.8303 0.0987
Si ×1 at 0.4086 0.2618 0.4748
Si ×1 at 0.5491 0.1545 0.0371
Si ×1 at 0.4514 0.7408 0.3404
Si ×1 at 0.3293 0.9419 0.5441
Si ×1 at 0.1353 0.2094 0.1666
Si ×1 at 0.1643 0.4062 0.6556
Si ×1 at 0.6348 0.4284 0.9034
Si ×1 at 0.3526 0.8759 0.8423
Volume 127.9 Å³ per formula unit, formation energy 0.86 eV per formula unit

---

Mg4Si7
Space group P1 (No. 1), 22 atoms in the conventional cell
Cell: a = 4.448 Å, b = 6.735 Å, c = 13.522 Å, α = 85.70 °, β = 89.80 °, γ = 86.35 °
Mg ×1 at 0.2951 0.9089 0.8999
Mg ×1 at 0.1825 0.6665 0.4842
Mg ×1 at 0.7397 0.9604 0.3254
Mg ×1 at 0.7326 0.4753 0.6603
Mg ×1 at 0.3359 0.4488 0.8445
Mg ×1 at 0.7415 0.3463 0.1644
Mg ×1 at 0.7390 0.3483 0.4393
Mg ×1 at 0.7039 0.9560 0.5880
Si ×1 at 0.3417 0.6074 0.0561
Si ×1 at 0.2933 0.2494 0.0280
Si ×1 at 0.7836 0.1014 0.9778
Si ×1 at 0.8315 0.7269 0.9985
Si ×1 at 0.2517 0.2952 0.5654
Si ×1 at 0.2011 0.0506 0.4494
Si ×1 at 0.1946 0.0673 0.1803
Si ×1 at 0.7378 0.1187 0.7976
Si ×1 at 0.1961 0.7493 0.6890
Si ×1 at 0.3912 0.7331 0.2164
Si ×1 at 0.9776 0.5833 0.2944
Si ×1 at 0.8050 0.7252 0.8174
Si ×1 at 0.2303 0.1050 0.7173
Si ×1 at 0.2981 0.2730 0.3101
Volume 201.6 Å³ per formula unit, formation energy 1.91 eV per formula unit

---

Mg5Si9
Space group P1 (No. 1), 28 atoms in the conventional cell
Cell: a = 7.346 Å, b = 7.776 Å, c = 10.177 Å, α = 86.36 °, β = 87.51 °, γ = 64.51 °
Mg ×1 at 0.4978 0.4484 0.7211
Mg ×1 at 0.6840 0.3602 0.4098
Mg ×1 at 0.2083 0.3526 0.5544
Mg ×1 at 0.6436 0.7659 0.3609
Mg ×1 at 0.6990 0.0407 0.6090
Mg ×1 at 0.1448 0.0453 0.4381
Mg ×1 at 0.7620 0.4130 0.1212
Mg ×1 at 0.3693 0.5534 0.9967
Mg ×1 at 0.9068 0.7738 0.0684
Mg ×1 at 0.0373 0.4578 0.8518
Si ×1 at 0.4497 0.8648 0.1105
Si ×1 at 0.6143 0.1752 0.9342
Si ×1 at 0.0770 0.7300 0.3468
Si ×1 at 0.8982 0.2746 0.6492
Si ×1 at 0.9989 0.4651 0.3068
Si ×1 at 0.1619 0.7876 0.7808
Si ×1 at 0.5273 0.1263 0.1653
Si ×1 at 0.4736 0.8285 0.7463
Si ×1 at 0.8936 0.0436 0.2347
Si ×1 at 0.0370 0.7192 0.5876
Si ×1 at 0.9488 0.0950 0.8582
Si ×1 at 0.1118 0.0879 0.0588
Si ×1 at 0.4020 0.6309 0.2547
Si ×1 at 0.3894 0.1565 0.7872
Si ×1 at 0.1746 0.3598 0.1099
Si ×1 at 0.6568 0.6922 0.9354
Si ×1 at 0.7565 0.6221 0.6055
Si ×1 at 0.4754 0.1296 0.3965
Volume 261.8 Å³ per formula unit, formation energy 2.23 eV per formula unit